Relaxed crystal structures (calculated, from a machine-learned potential, ±3 kJ/mol per atom)

PdO2
Space group Fm-3m (No. 225), 12 atoms in the conventional cell
Cell: a = 4.960 Å
Pd ×4 at 0.0000 0.0000 0.5000; neighbours 8 O at 2.15 Å
O ×8 at 0.7500 0.2500 0.2500; neighbours 4 Pd at 2.15 Å
Volume 30.5 Å³ per formula unit, formation energy 5 kJ/mol

PdO
Space group P4_2/mmc (No. 131), 4 atoms in the conventional cell
Cell: a = 3.033 Å, c = 5.307 Å
Pd ×2 at 0.0000 0.5000 0.5000; neighbours 4 O at 2.01 Å
O ×2 at 0.5000 0.5000 0.7500; neighbours 4 Pd at 2.01 Å
Volume 24.4 Å³ per formula unit, formation energy -113 kJ/mol